# Y6Zr22O53 polymorphs (calculated, from a machine-learned potential, ±13 kcal/mol)

1) P1, 943.1 Å³ per formula unit, relative energy 406.9 kcal/mol; a = 3.614 Å, b = 3.615 Å, c = 83.373 Å, α = 89.1 °, β = 90.0 °, γ = 60.0 °
   Y: 8 O at 2.16–2.70 Å
   Zr: 5 to 8 O at 2.01–2.54 Å
   O: 0 to 4 Zr at 2.01–2.54 Å, 0 to 4 Y at 2.16–2.70 Å, 0 to 1 O at 1.48 Å

2) Pm, 978.1 Å³ per formula unit, relative energy 0.0 kcal/mol; a = 3.678 Å, b = 3.606 Å, c = 73.767 Å, β = 91.4 °
   Y: 6 to 8 O at 2.08–2.49 Å
   Zr: 5 to 8 O at 1.96–2.42 Å
   O: 1 to 4 Zr at 1.96–2.42 Å, 0 to 2 Y at 2.08–2.49 Å

# Y2Zr2O7 polymorphs (±7 meV/atom)

a) C2/m, 177.5 Å³ per formula unit, relative energy 105 meV/atom; a = 6.916 Å, b = 9.393 Å, c = 5.542 Å, β = 99.5 °
   Y: 6 O at 2.20–2.33 Å
   Zr: 5 O at 1.95–2.31 Å
   O: 1 to 2 Zr at 1.95–2.31 Å, 0 to 2 Y at 2.20–2.33 Å

b) Fd-3m, 142.5 Å³ per formula unit, relative energy 0 meV/atom; a = 10.447 Å
   Y: 8 O at 2.26–2.49 Å
   Zr: 6 O at 2.07 Å
   O: 0 to 2 Zr at 2.07 Å, 2 to 4 Y at 2.26–2.49 Å

c) P2_1, 142.8 Å³ per formula unit, relative energy 24 meV/atom; a = 7.759 Å, b = 5.475 Å, c = 13.594 Å, β = 98.5 °
   Y: 7 to 8 O at 2.20–2.88 Å
   Zr: 6 O at 1.96–2.40 Å
   O: 1 to 2 Zr at 1.96–2.40 Å, 1 to 3 Y at 2.20–2.88 Å

# Relaxed crystal structures (±0.7 kcal/mol per atom)

Na3Y2Zr2P5SO24
Space group P1 (No. 1), 111 atoms in the conventional cell
Cell: a = 8.955 Å, b = 8.964 Å, c = 22.799 Å, α = 89.83 °, β = 89.84 °, γ = 60.29 °
Na: neighbours 5 to 7 O at 2.33–3.01 Å
Y: neighbours 6 O at 2.14–2.29 Å
Zr: neighbours 6 O at 1.98–2.21 Å
P: neighbours 4 O at 1.50–1.56 Å
S: neighbours 4 O at 1.46–1.48 Å
O: neighbours 0 to 1 S at 1.46–1.48 Å, 0 to 1 Zr at 1.98–2.21 Å, 0 to 1 P at 1.50–1.56 Å, 0 to 2 Na at 2.33–3.01 Å, 0 to 1 Y at 2.14–2.29 Å
Volume 529.9 Å³ per formula unit, formation energy -2507 kcal/mol

---

NaY2Zr2P3S3O24
Space group P1 (No. 1), 105 atoms in the conventional cell
Cell: a = 8.910 Å, b = 8.937 Å, c = 23.236 Å, α = 89.53 °, β = 89.92 °, γ = 60.10 °
Na: neighbours 4 to 6 O at 2.29–2.90 Å
Y: neighbours 6 O at 2.13–2.34 Å
Zr: neighbours 6 O at 1.96–2.20 Å
P: neighbours 4 O at 1.50–1.57 Å
S: neighbours 4 O at 1.45–1.49 Å
O: neighbours 0 to 1 P at 1.50–1.57 Å, 0 to 1 Zr at 1.96–2.20 Å, 0 to 1 S at 1.45–1.49 Å, 0 to 1 Y at 2.13–2.34 Å, 0 to 1 Na at 2.29–2.90 Å
Volume 534.7 Å³ per formula unit, formation energy -2191 kcal/mol